# Crystal structures (computed, machine-learned potential, ±3 kJ/mol per atom)

### Ba2CuV2ClO7
Space group P4bm (No. 100), 26 atoms in the conventional cell
Cell: a = 8.960 Å, c = 5.393 Å
Ba ×4 at 0.6761 0.1761 0.3837; neighbours 8 O at 2.77–3.14 Å, 2 Cl at 3.39 Å
V ×4 at 0.1307 0.6307 0.9302; neighbours 4 O at 1.67–1.82 Å
Cu ×2 at 0.5000 0.5000 0.9617; neighbours 4 O at 2.06 Å, 1 Cl at 2.34 Å
Cl ×2 at 0.5000 0.5000 0.5283; neighbours 1 Cu at 2.34 Å, 4 Ba at 3.39 Å
O ×2 at 0.5000 0.0000 0.0711; neighbours 2 V at 1.82 Å, 2 Ba at 2.80 Å
O ×4 at 0.1274 0.6274 0.6125; neighbours 1 V at 1.71 Å, 3 Ba at 2.78–3.02 Å
O ×8 at 0.5874 0.7043 0.0564; neighbours 1 V at 1.67 Å, 1 Cu at 2.06 Å, 2 Ba at 2.77–3.14 Å
Volume 216.5 Å³ per formula unit, formation energy -3216 kJ/mol

---

### Ba2CuS2Cl2
Space group I4/mmm (No. 139), 14 atoms in the conventional cell
Cell: a = 4.606 Å, c = 16.738 Å
Ba ×4 at 0.0000 0.0000 0.6272; neighbours 4 S at 3.14 Å, 5 Cl at 3.15–3.40 Å
Cu ×2 at 0.0000 0.0000 0.0000; neighbours 4 S at 2.30 Å
S ×4 at 0.5000 0.0000 0.0000; neighbours 2 Cu at 2.30 Å, 4 Ba at 3.14 Å
Cl ×4 at 0.5000 0.5000 0.6849; neighbours 5 Ba at 3.15–3.40 Å
Volume 177.5 Å³ per formula unit, formation energy -1366 kJ/mol

---

### Ba2DyCl7
Space group P2_1/c (No. 14), 40 atoms in the conventional cell
Cell: a = 6.762 Å, b = 15.448 Å, c = 10.454 Å, β = 90.61 °
Ba ×4 at 0.7364 0.2791 0.9499; neighbours 10 Cl at 3.07–3.94 Å
Ba ×4 at 0.2648 0.4388 0.6758; neighbours 10 Cl at 3.07–3.98 Å
Dy ×4 at 0.2181 0.1266 0.7167; neighbours 7 Cl at 2.66–2.77 Å
Cl ×4 at 0.8666 0.0698 0.6214; neighbours 1 Dy at 2.71 Å, 2 Ba at 3.07 Å
Cl ×4 at 0.4888 0.1046 0.9154; neighbours 1 Dy at 2.77 Å, 3 Ba at 3.19 Å
Cl ×4 at 0.2945 0.9576 0.7132; neighbours 1 Dy at 2.66 Å, 3 Ba at 3.20–3.98 Å
Cl ×4 at 0.2897 0.3586 0.9670; neighbours 1 Dy at 2.67 Å, 3 Ba at 3.27–3.94 Å
Cl ×4 at 0.4907 0.2578 0.6966; neighbours 1 Dy at 2.75 Å, 3 Ba at 3.13–3.19 Å
Cl ×4 at 0.9990 0.2729 0.7032; neighbours 1 Dy at 2.71 Å, 3 Ba at 3.15–3.27 Å
Cl ×4 at 0.9975 0.1036 0.9292; neighbours 1 Dy at 2.71 Å, 3 Ba at 3.20–3.28 Å
Volume 273.0 Å³ per formula unit, formation energy -2768 kJ/mol

# Crystal structures (±0.03 eV/atom)

Ba2EuCl7
Space group P2_1/c (No. 14), 40 atoms in the conventional cell
Cell: a = 6.774 Å, b = 15.512 Å, c = 10.503 Å, β = 90.70 °
Ba ×4 at 0.2362 0.2213 0.4483; neighbours 10 Cl at 3.08–3.91 Å
Ba ×4 at 0.7650 0.0616 0.1747; neighbours 10 Cl at 3.08–4.01 Å
Eu ×4 at 0.7179 0.3736 0.2151; neighbours 7 Cl at 2.70–2.81 Å
Cl ×4 at 0.7849 0.1439 0.4623; neighbours 1 Eu at 2.71 Å, 3 Ba at 3.28–3.91 Å
Cl ×4 at 0.3594 0.0698 0.6214; neighbours 1 Eu at 2.75 Å, 2 Ba at 3.08 Å
Cl ×4 at 0.7966 0.9561 0.7117; neighbours 1 Eu at 2.70 Å, 3 Ba at 3.20–4.01 Å
Cl ×4 at 0.4958 0.3968 0.4297; neighbours 1 Eu at 2.75 Å, 3 Ba at 3.20–3.29 Å
Cl ×4 at 0.9924 0.2417 0.1944; neighbours 1 Eu at 2.77 Å, 3 Ba at 3.14–3.20 Å
Cl ×4 at 0.4960 0.2260 0.2013; neighbours 1 Eu at 2.74 Å, 3 Ba at 3.15–3.27 Å
Cl ×4 at 0.9903 0.3958 0.4161; neighbours 1 Eu at 2.81 Å, 3 Ba at 3.19–3.21 Å
Volume 275.9 Å³ per formula unit, formation energy -2.770 eV/atom

Ba6EuCl2F12
Space group P-6 (No. 174), 21 atoms in the conventional cell
Cell: a = 10.483 Å, c = 4.108 Å
Ba ×3 at 0.1102 0.4058 0.5000; neighbours 7 F at 2.57–2.93 Å, 2 Cl at 3.28 Å
Ba ×3 at 0.7139 0.1128 0.0000; neighbours 7 F at 2.61–2.69 Å, 2 Cl at 3.31 Å
Eu ×1 at 0.0000 0.0000 0.5000; neighbours 9 F at 2.40–2.79 Å
Cl ×1 at 0.3333 0.6667 0.0000; neighbours 6 Ba at 3.28 Å
Cl ×1 at 0.6667 0.3333 0.5000; neighbours 6 Ba at 3.31 Å
F ×3 at 0.8821 0.1463 0.5000; neighbours 1 Eu at 2.40 Å, 3 Ba at 2.57–2.61 Å
F ×3 at 0.0955 0.8878 0.0000; neighbours 3 Ba at 2.69–2.93 Å, 2 Eu at 2.79 Å
F ×3 at 0.0614 0.6293 0.5000; neighbours 4 Ba at 2.60–2.66 Å
F ×3 at 0.6150 0.5645 0.0000; neighbours 4 Ba at 2.60–2.68 Å
Volume 391.0 Å³ per formula unit, formation energy -4.023 eV/atom

Ba2ClF3
Space group P-3m1 (No. 164), 6 atoms in the conventional cell
Cell: a = 4.408 Å, c = 7.222 Å
Ba ×2 at 0.6667 0.3333 0.2037; neighbours 7 F at 2.56–2.94 Å, 3 Cl at 3.33 Å
Cl ×1 at 0.0000 0.0000 0.5000; neighbours 6 Ba at 3.33 Å
F ×1 at 0.0000 0.0000 0.0000; neighbours 6 Ba at 2.94 Å
F ×2 at 0.6667 0.3333 0.8310; neighbours 4 Ba at 2.56–2.69 Å
Volume 121.5 Å³ per formula unit, formation energy -3.877 eV/atom